## Crystal structures (computed, from a machine-learned potential, ±0.05 eV/atom)

### Sm2PtSi3
Space group Imm2 (No. 44), 12 atoms in the conventional cell
Cell: a = 3.985 Å, b = 4.178 Å, c = 14.208 Å
Sm ×2 at 0.0000 0.0000 0.8718; neighbours 10 Si at 3.09–3.16 Å, 2 Pt at 3.11 Å, 8 Sm at 3.99–4.20 Å
Sm ×2 at 0.5000 0.0000 0.6281; neighbours 8 Si at 3.09–3.16 Å, 4 Pt at 3.15 Å, 8 Sm at 3.99–4.20 Å
Si ×2 at 0.5000 0.5000 0.7950; neighbours 3 Si at 2.34–2.37 Å, 6 Sm at 3.09–3.16 Å
Si ×2 at 0.5000 0.5000 0.9600; neighbours 1 Si at 2.34 Å, 2 Pt at 2.38 Å, 6 Sm at 3.11–3.15 Å
Si ×2 at 0.0000 0.5000 0.7050; neighbours 1 Pt at 2.34 Å, 2 Si at 2.37 Å, 6 Sm at 3.09–3.16 Å
Pt ×2 at 0.0000 0.5000 0.5402; neighbours 3 Si at 2.34–2.38 Å, 6 Sm at 3.11–3.15 Å
Volume 118.3 Å³ per formula unit, formation energy −0.992 eV/atom

### Sm2Pt3Si3
Space group R-3m (No. 166), 24 atoms in the conventional cell
Cell: a = 4.106 Å, c = 30.627 Å
Sm ×6 at 0.3333 0.6667 0.4168; neighbours 7 Si at 2.98–3.48 Å, 7 Pt at 3.03–3.49 Å, 6 Sm at 4.11 Å
Si ×6 at 0.3333 0.6667 0.3088; neighbours 3 Pt at 2.49 Å, 4 Sm at 2.98–3.31 Å
Si ×3 at 0.3333 0.6667 0.1667; neighbours 6 Pt at 2.46 Å, 6 Sm at 3.48 Å
Pt ×6 at 0.6667 0.3333 0.1884; neighbours 3 Si at 2.46 Å, 3 Pt at 2.72 Å, 4 Sm at 3.03–3.22 Å
Pt ×3 at 0.6667 0.3333 0.3333; neighbours 6 Si at 2.49 Å, 6 Sm at 3.49 Å
Volume 149.0 Å³ per formula unit, formation energy −0.938 eV/atom

### SrPtSi
Space group P2_13 (No. 198), 12 atoms in the conventional cell
Cell: a = 6.468 Å
Sr ×4 at 0.6306 0.6306 0.6306; neighbours 7 Pt at 3.16–3.80 Å, 7 Si at 3.26–3.69 Å, 6 Sr at 3.96 Å
Si ×4 at 0.8401 0.1599 0.6599; neighbours 3 Pt at 2.33 Å, 7 Sr at 3.26–3.69 Å
Pt ×4 at 0.0872 0.4128 0.5872; neighbours 3 Si at 2.33 Å, 7 Sr at 3.16–3.80 Å
Volume 67.7 Å³ per formula unit, formation energy −0.931 eV/atom

### SrPt2Si2
Space group I4/mmm (No. 139), 10 atoms in the conventional cell
Cell: a = 4.248 Å, c = 10.035 Å
Sr ×2 at 0.5000 0.5000 0.5000; neighbours 10 Si at 3.26–3.74 Å, 8 Pt at 3.29 Å, 4 Sr at 4.25 Å
Si ×4 at 0.5000 0.5000 0.8730; neighbours 4 Pt at 2.46 Å, 1 Si at 2.55 Å, 5 Sr at 3.26–3.74 Å
Pt ×4 at 0.5000 0.0000 0.7500; neighbours 4 Si at 2.46 Å, 4 Pt at 3.00 Å, 4 Sr at 3.29 Å
Volume 90.6 Å³ per formula unit, formation energy −0.803 eV/atom

### Tb2Pt3Si3
Space group R-3m (No. 166), 24 atoms in the conventional cell
Cell: a = 4.090 Å, c = 30.169 Å
Tb ×6 at 0.6667 0.3333 0.5836; neighbours 7 Si at 2.95–3.44 Å, 7 Pt at 2.98–3.45 Å, 6 Tb at 4.09 Å
Si ×6 at 0.6667 0.3333 0.4748; neighbours 3 Pt at 2.48 Å, 4 Tb at 2.95–3.28 Å
Si ×3 at 0.3333 0.6667 0.6667; neighbours 6 Pt at 2.46 Å, 6 Tb at 3.44 Å
Pt ×6 at 0.0000 0.0000 0.3559; neighbours 3 Si at 2.46 Å, 3 Pt at 2.73 Å, 4 Tb at 2.98–3.19 Å
Pt ×3 at 0.0000 0.0000 0.5000; neighbours 6 Si at 2.48 Å, 6 Tb at 3.45 Å
Volume 145.7 Å³ per formula unit, formation energy −0.923 eV/atom

### TbPt2Si2
Space group Fmmm (No. 69), 20 atoms in the conventional cell
Cell: a = 5.638 Å, b = 6.044 Å, c = 9.871 Å
Tb ×4 at 0.0000 0.5000 0.5000; neighbours 10 Si at 3.05–3.77 Å, 8 Pt at 3.22 Å, 4 Tb at 4.13 Å
Si ×8 at 0.5000 0.0000 0.8824; neighbours 1 Si at 2.32 Å, 4 Pt at 2.44 Å, 5 Tb at 3.05–3.77 Å
Pt ×8 at 0.7500 0.7500 0.7500; neighbours 4 Si at 2.44 Å, 4 Pt at 2.82–3.02 Å, 4 Tb at 3.22 Å
Volume 84.1 Å³ per formula unit, formation energy −1.031 eV/atom